# Crystal structures (computed, machine-learned potential, ±3 kJ/mol per atom)

### K2BiBr5O2
Space group Pnma (No. 62), 80 atoms in the conventional cell
Cell: a = 8.230 Å, b = 21.802 Å, c = 12.995 Å
K ×4 at 0.5163 0.2500 0.3306
K ×4 at 0.3308 0.2500 0.6708
K ×8 at 0.5247 0.4691 0.3085
Bi ×8 at 0.4173 0.3558 0.0060
Br ×8 at 0.1383 0.4235 0.9609
Br ×8 at 0.6363 0.4410 0.0579
Br ×8 at 0.2994 0.3537 0.2117
Br ×8 at 0.5444 0.3581 0.8015
Br ×4 at 0.2011 0.2500 0.9295
Br ×4 at 0.6348 0.2500 0.0613
O ×8 at 0.4556 0.3244 0.5062
O ×8 at 0.1927 0.4590 0.6998
Volume 291.5 Å³ per formula unit, formation energy -572 kJ/mol

### La5Bi3Br
Space group P6_3/mcm (No. 193), 18 atoms in the conventional cell
Cell: a = 9.737 Å, c = 6.707 Å
La ×6 at 0.7271 0.0000 0.7500
La ×4 at 0.3333 0.6667 0.5000
Bi ×6 at 0.3828 0.0000 0.7500
Br ×2 at 0.0000 0.0000 0.5000
Volume 275.4 Å³ per formula unit, formation energy -1116 kJ/mol
Same arrangement of atoms: Ta5Si3N, Sm5Sb3H

### Na2LiBiBr6
Space group Fm-3m (No. 225), 40 atoms in the conventional cell
Cell: a = 10.856 Å
Na ×8 at 0.7500 0.2500 0.7500
Li ×4 at 0.5000 0.0000 0.5000
Bi ×4 at 0.0000 0.5000 0.0000
Br ×24 at 0.7579 0.0000 0.0000
Volume 319.9 Å³ per formula unit, formation energy -1144 kJ/mol
Same arrangement of atoms: KTl2MoF6, Na2AgGaCl6

### LuBi2BrO4
Space group P4/mmm (No. 123), 8 atoms in the conventional cell
Cell: a = 3.822 Å, c = 9.068 Å
Lu ×1 at 0.0000 0.0000 0.0000
Bi ×2 at 0.5000 0.5000 0.7296
Br ×1 at 0.0000 0.0000 0.5000
O ×4 at 0.5000 0.0000 0.8525
Volume 132.5 Å³ per formula unit, formation energy -1642 kJ/mol
Same arrangement of atoms: GdBi2BrO4, EuBi2BrO4, LuBi2ClO4, HoBi2ClO4

### MnBiS2Br
Space group C2/m (No. 12), 20 atoms in the conventional cell
Cell: a = 12.625 Å, b = 3.903 Å, c = 9.483 Å, β = 91.04 °
Mn ×2 at 0.5000 0.0000 0.5000
Mn ×2 at 0.0000 0.5000 0.0000
Bi ×4 at 0.2141 0.0000 0.3017
S ×4 at 0.1372 0.0000 0.5523
S ×4 at 0.0726 0.5000 0.2541
Br ×4 at 0.1359 0.0000 0.9338
Volume 116.8 Å³ per formula unit, formation energy -390 kJ/mol

### Bi2N3Br9
Space group P1 (No. 1), 28 atoms in the conventional cell
Cell: a = 7.522 Å, b = 7.531 Å, c = 18.206 Å, α = 89.50 °, β = 88.93 °, γ = 60.05 °
Bi ×1 at 0.7199 0.7852 0.6504
Bi ×1 at 0.2265 0.2922 0.3589
Bi ×1 at 0.5043 0.2154 0.1502
Bi ×1 at 0.5168 0.7082 0.8591
Br ×1 at 0.4283 0.6363 0.7266
Br ×1 at 0.4862 0.1033 0.7326
Br ×1 at 0.9437 0.6189 0.7702
Br ×1 at 0.5622 0.3832 0.2695
Br ×1 at 0.5885 0.8982 0.2328
Br ×1 at 0.0641 0.3654 0.2268
Br ×1 at 0.9482 0.9118 0.5939
Br ×1 at 0.8989 0.4218 0.5946
Br ×1 at 0.4301 0.9148 0.5527
Br ×1 at 0.0229 0.1272 0.4186
Br ×1 at 0.9820 0.6596 0.4053
Br ×1 at 0.5210 0.3612 0.4905
Br ×1 at 0.3443 0.0845 0.0528
Br ×1 at 0.3197 0.5781 0.0940
Br ×1 at 0.8590 0.0876 0.0932
Br ×1 at 0.8809 0.6360 0.9909
Br ×1 at 0.6402 0.3401 0.9045
Br ×1 at 0.1480 0.8712 0.9184
N ×1 at 0.9743 0.1336 0.7543
N ×1 at 0.1063 0.8683 0.2537
N ×1 at 0.3624 0.4208 0.5711
N ×1 at 0.5083 0.7255 0.3811
N ×1 at 0.7812 0.5791 0.0719
N ×1 at 0.2319 0.2723 0.8814
Volume 446.7 Å³ per formula unit, formation energy 974 kJ/mol

### Bi2N3Br9
Space group P-3m1 (No. 164), 14 atoms in the conventional cell
Cell: a = 7.500 Å, c = 9.237 Å
Bi ×2 at 0.3333 0.6667 0.8025
Br ×3 at 0.0000 0.5000 0.0000
Br ×6 at 0.1617 0.8383 0.6629
N ×1 at 0.0000 0.0000 0.0000
N ×2 at 0.3333 0.6667 0.3292
Volume 449.9 Å³ per formula unit, formation energy 1199 kJ/mol

### Bi4NbBrO8
Space group Pbcn (No. 60), 56 atoms in the conventional cell
Cell: a = 5.481 Å, b = 5.535 Å, c = 28.939 Å
Nb ×4 at 0.5000 0.0034 0.2500
Bi ×8 at 0.9901 0.5066 0.5708
Bi ×8 at 0.0220 0.9391 0.1589
Br ×4 at 0.5000 0.5000 0.0000
O ×8 at 0.7464 0.2945 0.2365
O ×8 at 0.2486 0.7607 0.1069
O ×8 at 0.0892 0.5670 0.1845
O ×8 at 0.2567 0.7524 0.8915
Volume 219.5 Å³ per formula unit, formation energy -2232 kJ/mol


# Crystal structures (±0.7 kcal/mol per atom)

### Sr2Bi3Nb2BrO11
Space group Pmm2 (No. 25), 19 atoms in the conventional cell
Cell: a = 3.892 Å, b = 20.512 Å, c = 4.020 Å
Sr ×2; neighbours 6 O at 2.36–2.70 Å
Nb ×2; neighbours 6 O at 1.77–2.30 Å
Bi ×1; neighbours 8 O at 2.24–2.83 Å
Bi ×2; neighbours 4 O at 2.23–2.25 Å, 4 Br at 3.46–3.48 Å
Br ×1; neighbours 8 Bi at 3.46–3.48 Å
O ×2; neighbours 2 Bi at 2.23–2.25 Å, 2 Sr at 2.38 Å
O ×2; neighbours 2 Bi at 2.24 Å, 2 Sr at 2.36 Å
O ×2; neighbours 2 Nb at 1.86–2.21 Å, 2 Bi at 2.83 Å
O ×2; neighbours 2 Nb at 2.02 Å, 1 Bi at 2.24 Å
O ×2; neighbours 1 Nb at 1.77 Å, 2 Sr at 2.70 Å
O ×1; neighbours 2 Bi at 2.28 Å, 2 Nb at 2.30 Å
Volume 320.9 Å³ per formula unit, formation energy -985 kcal/mol

### BiBrO
Space group P4/nmm (No. 129), 6 atoms in the conventional cell
Cell: a = 3.904 Å, c = 8.004 Å
Bi ×2; neighbours 4 O at 2.31 Å, 4 Br at 3.15 Å
Br ×2; neighbours 4 Bi at 3.15 Å
O ×2; neighbours 4 Bi at 2.31 Å
Volume 61.0 Å³ per formula unit, formation energy -78 kcal/mol

### Bi24Br10O31
Space group P1 (No. 1), 65 atoms in the conventional cell
Cell: a = 8.004 Å, b = 10.072 Å, c = 15.088 Å, α = 90.03 °, β = 97.61 °, γ = 90.01 °
Bi: neighbours 3 to 9 O at 2.08–2.92 Å, 0 to 4 Br at 3.17–3.59 Å
Br: neighbours 6 to 8 Bi at 3.17–3.59 Å
O: neighbours 3 to 4 Bi at 2.08–2.92 Å
Volume 1205.6 Å³ per formula unit, formation energy -1787 kcal/mol

### Bi12Br5O16
Space group P1 (No. 1), 33 atoms in the conventional cell
Cell: a = 3.980 Å, b = 9.924 Å, c = 15.199 Å, α = 91.20 °, β = 97.44 °, γ = 90.03 °
Bi ×1; neighbours 4 O at 2.18–2.27 Å, 4 Br at 3.37–3.42 Å
Bi ×1; neighbours 4 O at 2.17–2.26 Å, 4 Br at 3.36–3.49 Å
Bi ×1; neighbours 7 O at 2.17–2.87 Å, 2 Br at 3.26–3.52 Å
Bi ×1; neighbours 7 O at 2.19–2.91 Å, 2 Br at 3.47–3.50 Å
Bi ×1; neighbours 4 O at 2.18–2.33 Å, 4 Br at 3.27–3.59 Å
Bi ×1; neighbours 4 O at 2.17–2.28 Å, 2 Br at 3.32 Å
Bi ×1; neighbours 4 O at 2.09–2.29 Å, 4 Br at 3.28–3.50 Å
Bi ×1; neighbours 4 O at 2.07–2.33 Å, 4 Br at 3.25–3.54 Å
Bi ×1; neighbours 4 O at 2.18–2.25 Å, 4 Br at 3.42–3.48 Å
Bi ×1; neighbours 4 O at 2.18–2.25 Å, 4 Br at 3.42–3.47 Å
Bi ×1; neighbours 8 O at 2.17–2.68 Å
Bi ×1; neighbours 8 O at 2.23–2.60 Å
Br ×1; neighbours 6 Bi at 3.26–3.52 Å
Br ×1; neighbours 6 Bi at 3.25–3.50 Å
Br ×1; neighbours 6 Bi at 3.36–3.59 Å
Br ×1; neighbours 8 Bi at 3.27–3.54 Å
Br ×1; neighbours 8 Bi at 3.32–3.50 Å
O ×1; neighbours 4 Bi at 2.18–2.40 Å
O ×1; neighbours 4 Bi at 2.24–2.33 Å
O ×1; neighbours 4 Bi at 2.17–2.87 Å
O ×1; neighbours 4 Bi at 2.20–2.62 Å
O ×1; neighbours 4 Bi at 2.26–2.60 Å
O ×1; neighbours 4 Bi at 2.26–2.46 Å
O ×1; neighbours 4 Bi at 2.27–2.47 Å
O ×1; neighbours 4 Bi at 2.17–2.53 Å
O ×1; neighbours 4 Bi at 2.20–2.85 Å
O ×1; neighbours 4 Bi at 2.18–2.91 Å
O ×1; neighbours 4 Bi at 2.17–2.64 Å
O ×1; neighbours 4 Bi at 2.18–2.77 Å
O ×1; neighbours 3 Bi at 2.07–2.49 Å
O ×1; neighbours 3 Bi at 2.09–2.30 Å
O ×1; neighbours 4 Bi at 2.21–2.68 Å
O ×1; neighbours 4 Bi at 2.19–2.58 Å
Volume 595.2 Å³ per formula unit, formation energy -860 kcal/mol

### Bi3BrO4
Space group Pnna (No. 52), 32 atoms in the conventional cell
Cell: a = 5.697 Å, b = 18.893 Å, c = 5.662 Å
Bi ×8; neighbours 3 O at 2.10–2.12 Å, 3 Br at 3.28–3.58 Å
Bi ×4; neighbours 8 O at 2.19–2.86 Å
Br ×4; neighbours 6 Bi at 3.28–3.58 Å
O ×8; neighbours 3 Bi at 2.10–2.35 Å
O ×8; neighbours 4 Bi at 2.10–2.86 Å
Volume 152.3 Å³ per formula unit, formation energy -220 kcal/mol

### Bi24Br10O31
Space group P1 (No. 1), 65 atoms in the conventional cell
Cell: a = 8.539 Å, b = 13.108 Å, c = 13.564 Å, α = 85.64 °, β = 71.79 °, γ = 86.78 °
Bi: neighbours 2 to 6 O at 2.01–2.91 Å, 0 to 4 Br at 2.74–3.59 Å
Br: neighbours 0 to 6 Bi at 2.74–3.59 Å, 0 to 1 O at 1.87 Å
O: neighbours 2 to 4 Bi at 2.01–2.91 Å, 0 to 1 Br at 1.87 Å
Volume 1437.2 Å³ per formula unit, formation energy -1518 kcal/mol

### Bi6Se3Br2O14
Space group P-1 (No. 2), 50 atoms in the conventional cell
Cell: a = 7.097 Å, b = 10.861 Å, c = 12.016 Å, α = 68.20 °, β = 82.56 °, γ = 78.49 °
Bi ×2; neighbours 6 O at 2.18–2.77 Å
Bi ×2; neighbours 7 O at 2.18–2.79 Å
Bi ×2; neighbours 6 O at 2.16–2.80 Å, 1 Br at 3.33 Å
Bi ×2; neighbours 7 O at 2.20–2.92 Å, 1 Br at 3.02 Å
Bi ×2; neighbours 5 O at 2.18–2.43 Å, 3 Br at 3.19–3.54 Å
Bi ×2; neighbours 6 O at 2.13–2.83 Å, 2 Br at 3.19–3.27 Å
Se ×2; neighbours 3 O at 1.68–1.73 Å
Se ×2; neighbours 3 O at 1.69–1.71 Å
Se ×2; neighbours 3 O at 1.69–1.72 Å
Br ×2; neighbours 4 Bi at 3.19–3.54 Å
Br ×2; neighbours 3 Bi at 3.02–3.20 Å
O ×2; neighbours 1 Se at 1.72 Å, 3 Bi at 2.48–2.80 Å
O ×2; neighbours 4 Bi at 2.18–2.51 Å
O ×2; neighbours 4 Bi at 2.20–2.79 Å
O ×2; neighbours 3 Bi at 2.18–2.24 Å
O ×2; neighbours 4 Bi at 2.16–2.83 Å
O ×2; neighbours 1 Se at 1.73 Å, 3 Bi at 2.42–2.92 Å
O ×2; neighbours 3 Bi at 2.13–2.19 Å
O ×2; neighbours 1 Se at 1.70 Å, 2 Bi at 2.38–2.89 Å
O ×2; neighbours 1 Se at 1.69 Å, 2 Bi at 2.41–2.77 Å
O ×2; neighbours 1 Se at 1.70 Å, 2 Bi at 2.47–2.78 Å
O ×2; neighbours 1 Se at 1.68 Å, 2 Bi at 2.59–2.65 Å
O ×2; neighbours 1 Se at 1.69 Å, 2 Bi at 2.54–2.57 Å
O ×2; neighbours 1 Se at 1.69 Å, 1 Bi at 2.26 Å
O ×2; neighbours 1 Se at 1.71 Å, 2 Bi at 2.32–2.67 Å
Volume 420.5 Å³ per formula unit, formation energy -653 kcal/mol

### SmBi2BrO4
Space group P4/mmm (No. 123), 8 atoms in the conventional cell
Cell: a = 3.891 Å, c = 9.118 Å
Sm ×1; neighbours 8 O at 2.41 Å
Bi ×2; neighbours 4 O at 2.23 Å, 4 Br at 3.43 Å
Br ×1; neighbours 8 Bi at 3.43 Å
O ×4; neighbours 2 Bi at 2.23 Å, 2 Sm at 2.41 Å
Volume 138.1 Å³ per formula unit, formation energy -387 kcal/mol
Same arrangement of atoms: DyBi2BrO4, SmBi2ClO4, CeBi2SeO4, YbBi2ClO4